# Lowest-energy products of mixtures of solids, 0 K (computed, from a machine-learned potential)

PBr3 + CdBr2: no products of lower energy found

ZnI2 + Ca -> Zn + CaI2
Formation energies (kJ/mol): ZnI2 -217; Ca 0; Zn 0; CaI2 -537.
ΔE = 1×(0) + 1×(-537) − 1×(-217) − 1×(0) = -320 ± 8 kJ/mol